Crystal structures (computed, ±3 kJ/mol per atom)

Li5Mn3F14
Space group Pna2_1 (No. 33), 88 atoms in the conventional cell
Cell: a = 10.608 Å, b = 7.559 Å, c = 12.628 Å
Li ×4 at 0.0794 0.4470 0.9676
Li ×4 at 0.0944 0.2500 0.7062
Li ×4 at 0.1040 0.8007 0.7025
Li ×4 at 0.2754 0.2155 0.9390
Li ×4 at 0.2026 0.3454 0.5100
Mn ×4 at 0.9957 0.9973 0.5086
Mn ×4 at 0.1376 0.4885 0.2521
Mn ×4 at 0.1722 0.9946 0.2601
F ×4 at 0.9811 0.3956 0.2584
F ×4 at 0.0911 0.1827 0.5614
F ×4 at 0.1045 0.1911 0.9696
F ×4 at 0.0460 0.0617 0.1656
F ×4 at 0.0643 0.0663 0.3637
F ×4 at 0.1231 0.8328 0.5384
F ×4 at 0.1317 0.8486 0.9818
F ×4 at 0.0711 0.7492 0.2625
F ×4 at 0.1256 0.4982 0.1056
F ×4 at 0.1312 0.5053 0.4084
F ×4 at 0.2008 0.0766 0.7567
F ×4 at 0.2179 0.4260 0.6555
F ×4 at 0.2156 0.4185 0.8627
F ×4 at 0.2350 0.2506 0.2521
Volume 253.1 Å³ per formula unit, formation energy -6207 kJ/mol

AsCl5
Space group Pmmn (No. 59), 12 atoms in the conventional cell, origin choice 2
Cell: a = 6.980 Å, b = 7.615 Å, c = 6.172 Å
As ×2 at 0.2500 0.7500 0.8318
Cl ×4 at 0.2500 0.4582 0.8327
Cl ×4 at 0.4890 0.2500 0.3472
Cl ×2 at 0.7500 0.2500 0.8239
Volume 164.0 Å³ per formula unit, formation energy -342 kJ/mol